## Crystal structures (computed, ±5 kJ/mol per atom)

SrMg
Space group P-6m2 (No. 187), 6 atoms in the conventional cell
Cell: a = 4.057 Å, c = 16.685 Å
Sr ×2 at 0.3333 0.6667 0.2122; neighbours 3 Mg at 3.61 Å, 9 Sr at 4.06–4.25 Å
Sr ×1 at 0.6667 0.3333 0.0000; neighbours 12 Sr at 4.06–4.25 Å
Mg ×1 at 0.3333 0.6667 0.5000; neighbours 6 Mg at 3.12 Å
Mg ×2 at 0.6667 0.3333 0.3767; neighbours 3 Mg at 3.12 Å, 3 Sr at 3.61 Å
Volume 79.3 Å³ per formula unit, formation energy 29 kJ/mol

BaEr2S4
Space group Pnma (No. 62), 28 atoms in the conventional cell
Cell: a = 12.106 Å, b = 4.010 Å, c = 14.359 Å
Ba ×4 at 0.2424 0.7500 0.3392; neighbours 8 S at 3.17–3.35 Å
Er ×4 at 0.0794 0.7500 0.6024; neighbours 6 S at 2.68–2.74 Å
Er ×4 at 0.5678 0.7500 0.3906; neighbours 6 S at 2.68–2.73 Å
S ×4 at 0.0809 0.7500 0.9233; neighbours 3 Er at 2.68–2.73 Å, 2 Ba at 3.17 Å
S ×4 at 0.2927 0.7500 0.6636; neighbours 3 Er at 2.73 Å, 2 Ba at 3.25 Å
S ×4 at 0.3760 0.7500 0.9777; neighbours 3 Er at 2.72–2.74 Å, 2 Ba at 3.17 Å
S ×4 at 0.4778 0.7500 0.2171; neighbours 3 Er at 2.68–2.72 Å, 2 Ba at 3.30–3.35 Å
Volume 174.3 Å³ per formula unit, formation energy -1689 kJ/mol

MgSc2Ru
Space group P4/mmm (No. 123), 4 atoms in the conventional cell
Cell: a = 3.247 Å, c = 7.546 Å
Mg ×1 at 0.0000 0.0000 0.5000; neighbours 8 Sc at 3.22 Å, 4 Mg at 3.25 Å
Sc ×2 at 0.5000 0.5000 0.7987; neighbours 4 Ru at 2.75 Å, 5 Sc at 3.04–3.25 Å, 4 Mg at 3.22 Å
Ru ×1 at 0.0000 0.0000 0.0000; neighbours 8 Sc at 2.75 Å, 4 Ru at 3.25 Å
Volume 79.6 Å³ per formula unit, formation energy -149 kJ/mol

* * *

## Crystal structures (±0.7 kcal/mol per atom)

CaSnS3
Space group P1 (No. 1), 5 atoms in the conventional cell
Cell: a = 5.138 Å, b = 5.419 Å, c = 5.525 Å, α = 89.66 °, β = 89.49 °, γ = 65.73 °
Ca ×1 at 0.9973 0.0804 0.9969; neighbours 6 S at 2.77–2.87 Å
Sn ×1 at 0.6877 0.6077 0.4823; neighbours 5 S at 2.47–3.18 Å
S ×1 at 0.9881 0.1154 0.4972; neighbours 1 Sn at 2.47 Å, 2 Ca at 2.77 Å
S ×1 at 0.4764 0.5629 0.0160; neighbours 1 S at 2.11 Å, 2 Sn at 2.86–3.18 Å, 2 Ca at 2.87 Å
S ×1 at 0.8506 0.6335 0.0076; neighbours 1 S at 2.11 Å, 2 Sn at 2.77–3.05 Å, 2 Ca at 2.77–2.82 Å
Volume 140.2 Å³ per formula unit, formation energy -109 kcal/mol

---

Ba3PrIr2O9
Space group P6_3/mmc (No. 194), 30 atoms in the conventional cell
Cell: a = 5.871 Å, c = 14.571 Å
Ba ×4 at 0.6667 0.3333 0.5991; neighbours 12 O at 2.82–3.16 Å
Ba ×2 at 0.0000 0.0000 0.7500; neighbours 12 O at 2.94–2.96 Å
Pr ×2 at 0.0000 0.0000 0.5000; neighbours 6 O at 2.18 Å
Ir ×4 at 0.6667 0.3333 0.1657; neighbours 6 O at 1.98–2.04 Å, 1 Ir at 2.46 Å
O ×12 at 0.3490 0.1745 0.0873; neighbours 1 Ir at 1.98 Å, 1 Pr at 2.18 Å, 4 Ba at 2.94–3.16 Å
O ×6 at 0.0129 0.5064 0.7500; neighbours 2 Ir at 2.04 Å, 4 Ba at 2.82–2.94 Å
Volume 217.5 Å³ per formula unit, formation energy -811 kcal/mol
Same arrangement of atoms: Ba3ZrIr2O9, Ba3YRu2O9, Ba3CeRu2O9, NaBa3Ru2O9